# Median bond lengths in relaxed crystals (calculated, from a machine-learned potential)

bond,neighbours,"average length, median (Å)","average length, middle 80% (Å)",crystals,example
Ho–S,6,2.71,2.68–2.74,55,CuPbHoS3
Ho–S,7,2.80,2.78–2.84,27,Pb3Ho2Sn3S12
Ho–S,8,2.86,2.81–2.91,18,HoMo6S8